# Crystal structures (computed, ±3 kJ/mol per atom)

### BaLaI5
Space group P2_1/m (No. 11), 28 atoms in the conventional cell
Cell: a = 10.321 Å, b = 10.518 Å, c = 10.848 Å, β = 95.27 °
Ba ×2 at 0.1139 0.7500 0.0811; neighbours 9 I at 3.51–4.09 Å
Ba ×2 at 0.6738 0.7500 0.7820; neighbours 9 I at 3.47–3.81 Å
La ×2 at 0.3200 0.2500 0.7741; neighbours 7 I at 3.08–3.29 Å
La ×2 at 0.7692 0.2500 0.4598; neighbours 7 I at 3.17–3.35 Å
I ×2 at 0.0675 0.2500 0.5989; neighbours 2 La at 3.08–3.30 Å, 1 Ba at 4.09 Å
I ×2 at 0.4445 0.7500 0.0296; neighbours 1 La at 3.08 Å, 2 Ba at 3.51–3.74 Å
I ×2 at 0.0391 0.7500 0.7567; neighbours 1 La at 3.21 Å, 2 Ba at 3.53–3.81 Å
I ×4 at 0.1753 0.4300 0.9686; neighbours 1 La at 3.29 Å, 3 Ba at 3.53–3.66 Å
I ×4 at 0.6149 0.4511 0.2811; neighbours 2 La at 3.19–3.28 Å, 1 Ba at 3.67 Å
I ×4 at 0.7704 0.4547 0.6750; neighbours 1 La at 3.17 Å, 2 Ba at 3.49–3.53 Å
I ×2 at 0.5419 0.7500 0.4760; neighbours 2 La at 3.18–3.35 Å, 1 Ba at 3.47 Å
Volume 293.2 Å³ per formula unit, formation energy -1239 kJ/mol

---

### BaLaI5
Space group P2_1/m (No. 11), 14 atoms in the conventional cell
Cell: a = 8.637 Å, b = 4.770 Å, c = 14.694 Å, β = 91.12 °
Ba ×2 at 0.5550 0.2500 0.3450; neighbours 8 I at 3.38–3.95 Å
La ×2 at 0.9252 0.7500 0.1514; neighbours 7 I at 3.14–3.35 Å
I ×2 at 0.5563 0.7500 0.1637; neighbours 1 La at 3.19 Å, 2 Ba at 3.58 Å
I ×2 at 0.6774 0.2500 0.5693; neighbours 3 Ba at 3.38–3.44 Å
I ×2 at 0.8117 0.2500 0.0130; neighbours 3 La at 3.27–3.35 Å
I ×2 at 0.8621 0.7500 0.3614; neighbours 1 La at 3.14 Å, 2 Ba at 3.57 Å
I ×2 at 0.8466 0.7500 0.7888; neighbours 2 La at 3.21 Å, 1 Ba at 3.95 Å
Volume 302.6 Å³ per formula unit, formation energy -1244 kJ/mol

---

### BaLaI5
Space group P2_1/c (No. 14), 28 atoms in the conventional cell
Cell: a = 8.780 Å, b = 11.327 Å, c = 14.257 Å, β = 119.00 °
Ba ×4 at 0.8463 0.4857 0.1938; neighbours 8 I at 3.42–4.48 Å
La ×4 at 0.5057 0.6567 0.3630; neighbours 7 I at 3.15–3.34 Å
I ×4 at 0.8658 0.6980 0.3696; neighbours 1 La at 3.15 Å, 2 Ba at 3.42–4.48 Å
I ×4 at 0.8867 0.2044 0.3215; neighbours 1 La at 3.21 Å, 2 Ba at 3.49–3.60 Å
I ×4 at 0.5387 0.1753 0.4743; neighbours 1 La at 3.17 Å, 2 Ba at 3.50–3.73 Å
I ×4 at 0.4982 0.9248 0.2635; neighbours 2 La at 3.18–3.34 Å, 1 Ba at 3.43 Å
I ×4 at 0.2565 0.4786 0.4162; neighbours 2 La at 3.20–3.32 Å, 1 Ba at 3.46 Å
Volume 310.0 Å³ per formula unit, formation energy -1221 kJ/mol

---

### Ba5La3I19
Space group P1 (No. 1), 54 atoms in the conventional cell
Cell: a = 11.961 Å, b = 13.885 Å, c = 15.087 Å, α = 94.25 °, β = 95.92 °, γ = 110.14 °
Ba ×1 at 0.3600 0.1276 0.6968; neighbours 8 I at 3.38–3.82 Å
Ba ×1 at 0.1515 0.2891 0.9314; neighbours 9 I at 3.51–3.86 Å
Ba ×1 at 0.2719 0.1336 0.3425; neighbours 8 I at 3.37–3.87 Å
Ba ×1 at 0.0079 0.6496 0.7418; neighbours 8 I at 3.37–3.74 Å
Ba ×1 at 0.2875 0.4803 0.6107; neighbours 9 I at 3.43–4.24 Å
Ba ×1 at 0.6941 0.4839 0.4721; neighbours 8 I at 3.37–3.97 Å
Ba ×1 at 0.9214 0.3056 0.2211; neighbours 9 I at 3.42–4.41 Å
Ba ×1 at 0.5589 0.8540 0.6293; neighbours 8 I at 3.35–3.92 Å
Ba ×1 at 0.9555 0.6501 0.1158; neighbours 8 I at 3.38–3.86 Å
Ba ×1 at 0.5682 0.9205 0.2712; neighbours 8 I at 3.41–3.92 Å
La ×1 at 0.8609 0.1810 0.5407; neighbours 6 I at 3.09–3.24 Å
La ×1 at 0.6224 0.5394 0.8995; neighbours 7 I at 3.13–3.31 Å
La ×1 at 0.7551 0.9743 0.9562; neighbours 7 I at 3.12–3.41 Å
La ×1 at 0.3074 0.9632 0.9654; neighbours 7 I at 3.08–3.42 Å
La ×1 at 0.3488 0.5171 0.2244; neighbours 8 I at 3.16–4.23 Å
La ×1 at 0.1292 0.7790 0.4198; neighbours 7 I at 3.16–3.38 Å
I ×1 at 0.5109 0.9872 0.8279; neighbours 2 La at 3.31–3.40 Å, 2 Ba at 3.60–3.64 Å
I ×1 at 0.0562 0.0215 0.9914; neighbours 2 La at 3.41 Å, 1 Ba at 3.70 Å
I ×1 at 0.3947 0.1974 0.9465; neighbours 1 La at 3.10 Å, 2 Ba at 3.55–3.76 Å
I ×1 at 0.8442 0.2151 0.9654; neighbours 1 La at 3.13 Å, 2 Ba at 3.56–3.88 Å
I ×1 at 0.0751 0.1941 0.6879; neighbours 1 La at 3.16 Å, 3 Ba at 3.72–4.24 Å
I ×1 at 0.6531 0.1557 0.6531; neighbours 1 La at 3.09 Å, 2 Ba at 3.53–3.92 Å
I ×1 at 0.3984 0.5172 0.0177; neighbours 2 La at 3.23–3.31 Å, 1 Ba at 3.55 Å
I ×1 at 0.7582 0.9423 0.4739; neighbours 1 La at 3.15 Å, 2 Ba at 3.50–3.54 Å
I ×1 at 0.8646 0.5005 0.8974; neighbours 1 La at 3.13 Å, 2 Ba at 3.44–3.61 Å
I ×1 at 0.4001 0.3723 0.7792; neighbours 1 La at 3.14 Å, 3 Ba at 3.38–3.86 Å
I ×1 at 0.4191 0.2981 0.5309; neighbours 4 Ba at 3.41–3.66 Å
I ×1 at 0.7767 0.7588 0.0057; neighbours 2 La at 3.17–3.22 Å, 1 Ba at 3.39 Å
I ×1 at 0.9475 0.4281 0.5640; neighbours 1 La at 3.20 Å, 3 Ba at 3.55–3.86 Å
I ×1 at 0.4922 0.6810 0.7940; neighbours 1 La at 3.30 Å, 2 Ba at 3.54–3.76 Å
I ×1 at 0.0283 0.1893 0.3948; neighbours 1 La at 3.11 Å, 2 Ba at 3.41–3.53 Å
I ×1 at 0.1507 0.4881 0.8009; neighbours 3 Ba at 3.37–3.51 Å
I ×1 at 0.6951 0.2125 0.3694; neighbours 1 La at 3.24 Å, 3 Ba at 3.64–3.97 Å
I ×1 at 0.3913 0.0489 0.1740; neighbours 1 La at 3.21 Å, 2 Ba at 3.37–3.49 Å
I ×1 at 0.8197 0.0380 0.1712; neighbours 1 La at 3.24 Å, 2 Ba at 3.45–3.48 Å
I ×1 at 0.6995 0.5515 0.6952; neighbours 1 La at 3.31 Å, 2 Ba at 3.41–3.44 Å
I ×1 at 0.1828 0.4730 0.3775; neighbours 1 La at 3.16 Å, 2 Ba at 3.59–3.66 Å
I ×1 at 0.1573 0.9191 0.7692; neighbours 1 La at 3.20 Å, 2 Ba at 3.41–3.52 Å
I ×1 at 0.8200 0.9300 0.7661; neighbours 1 La at 3.12 Å, 1 Ba at 3.35 Å
I ×1 at 0.4106 0.9479 0.4483; neighbours 1 La at 3.34 Å, 3 Ba at 3.50–3.87 Å
I ×1 at 0.9134 0.5613 0.3194; neighbours 1 La at 3.35 Å, 3 Ba at 3.41–3.78 Å
I ×1 at 0.9120 0.7270 0.5385; neighbours 1 La at 3.21 Å, 2 Ba at 3.48–3.53 Å
I ×1 at 0.4941 0.3754 0.2865; neighbours 1 La at 3.17 Å, 2 Ba at 3.37–3.71 Å
I ×1 at 0.2454 0.7170 0.6009; neighbours 1 La at 3.25 Å, 3 Ba at 3.50–3.63 Å
I ×1 at 0.1812 0.2623 0.1680; neighbours 1 La at 3.40 Å, 3 Ba at 3.52–3.61 Å
I ×1 at 0.5101 0.6311 0.4919; neighbours 3 Ba at 3.43–3.52 Å, 1 La at 4.23 Å
I ×1 at 0.6088 0.6890 0.2461; neighbours 1 La at 3.17 Å, 1 Ba at 3.41 Å
I ×1 at 0.0933 0.4757 0.0926; neighbours 1 La at 3.32 Å, 3 Ba at 3.38–3.71 Å
I ×1 at 0.1408 0.9949 0.5174; neighbours 1 La at 3.19 Å, 2 Ba at 3.47–3.56 Å
I ×1 at 0.6860 0.4497 0.0849; neighbours 1 La at 3.27 Å, 2 Ba at 3.42–4.41 Å
I ×1 at 0.2716 0.7267 0.2503; neighbours 2 La at 3.35–3.38 Å, 2 Ba at 3.61–3.86 Å
I ×1 at 0.0406 0.8824 0.2603; neighbours 1 La at 3.16 Å, 2 Ba at 3.53–3.66 Å
I ×1 at 0.1513 0.7349 0.9668; neighbours 1 La at 3.08 Å, 2 Ba at 3.39–3.56 Å
I ×1 at 0.5040 0.8568 0.0364; neighbours 2 La at 3.29–3.31 Å, 1 Ba at 3.53 Å
Volume 1161.8 Å³ per formula unit, formation energy -4864 kJ/mol

---

### LiBa2IO6
Space group Fm-3m (No. 225), 40 atoms in the conventional cell
Cell: a = 8.144 Å
Ba ×8 at 0.7500 0.2500 0.7500; neighbours 12 O at 2.88 Å
Li ×4 at 0.0000 0.0000 0.5000; neighbours 6 O at 2.19 Å
I ×4 at 0.5000 0.0000 0.5000; neighbours 6 O at 1.88 Å
O ×24 at 0.7307 0.0000 0.5000; neighbours 1 I at 1.88 Å, 1 Li at 2.19 Å, 4 Ba at 2.88 Å
Volume 135.0 Å³ per formula unit, formation energy -2032 kJ/mol

---

### Ba3Mo2I2O18
Space group Cc (No. 9), 100 atoms in the conventional cell
Cell: a = 4.863 Å, b = 13.560 Å, c = 22.752 Å, β = 95.27 °
Ba ×4 at 0.1825 0.0616 0.0314; neighbours 11 O at 2.64–3.49 Å
Ba ×4 at 0.9963 0.7518 0.8086; neighbours 11 O at 2.72–3.43 Å
Ba ×4 at 0.7066 0.0034 0.2057; neighbours 11 O at 2.63–3.63 Å
Mo ×4 at 0.6661 0.9421 0.9093; neighbours 6 O at 1.71–2.23 Å
Mo ×4 at 0.2624 0.8225 0.0983; neighbours 6 O at 1.70–2.35 Å
I ×4 at 0.1396 0.0330 0.8403; neighbours 6 O at 1.81–1.98 Å
I ×4 at 0.7954 0.7151 0.1601; neighbours 6 O at 1.80–2.06 Å
O ×4 at 0.7872 0.8238 0.9121; neighbours 1 Mo at 1.71 Å, 1 Ba at 2.82 Å
O ×4 at 0.4162 0.9377 0.1107; neighbours 1 Mo at 1.74 Å, 2 Ba at 2.63–2.64 Å
O ×4 at 0.5977 0.9704 0.9813; neighbours 1 Mo at 1.74 Å, 2 Ba at 2.71–3.21 Å
O ×4 at 0.0895 0.8462 0.0313; neighbours 1 Mo at 1.70 Å, 1 Ba at 2.96 Å
O ×4 at 0.4653 0.0819 0.8770; neighbours 1 I at 1.84 Å, 1 Mo at 2.23 Å, 1 Ba at 2.79 Å
O ×4 at 0.0708 0.6786 0.1116; neighbours 1 I at 1.88 Å, 1 Mo at 2.20 Å, 2 Ba at 2.96–3.23 Å
O ×4 at 0.3240 0.9072 0.8642; neighbours 1 Mo at 1.93 Å, 1 I at 1.98 Å, 1 Ba at 2.87 Å
O ×4 at 0.9678 0.8429 0.1508; neighbours 1 I at 1.95 Å, 1 Mo at 1.97 Å, 1 Ba at 2.86 Å
O ×4 at 0.9980 0.0252 0.9181; neighbours 1 I at 1.96 Å, 1 Mo at 1.96 Å, 1 Ba at 2.70 Å
O ×4 at 0.5678 0.7444 0.0815; neighbours 1 Mo at 1.89 Å, 1 I at 2.06 Å, 1 Ba at 2.81 Å
O ×4 at 0.4833 0.6526 0.8265; neighbours 1 I at 1.81 Å, 3 Ba at 2.72–3.63 Å
O ×4 at 0.1387 0.0936 0.1529; neighbours 1 I at 1.82 Å, 3 Ba at 2.80–3.16 Å
O ×4 at 0.2462 0.0233 0.7664; neighbours 1 I at 1.81 Å, 3 Ba at 2.76–3.43 Å
O ×4 at 0.9845 0.6906 0.2306; neighbours 1 I at 1.80 Å, 3 Ba at 2.84–3.19 Å
O ×4 at 0.2940 0.7313 0.9430; neighbours 1 O at 1.20 Å, 2 Ba at 3.27–3.49 Å
O ×4 at 0.1938 0.6773 0.9773; neighbours 1 O at 1.20 Å, 2 Ba at 3.01–3.27 Å
O ×4 at 0.8277 0.9538 0.8219; neighbours 1 I at 1.87 Å, 1 Mo at 2.21 Å, 2 Ba at 2.72–2.88 Å
O ×4 at 0.5089 0.7831 0.1892; neighbours 1 I at 1.84 Å, 1 Mo at 2.35 Å, 2 Ba at 2.76–3.15 Å
Volume 373.5 Å³ per formula unit, formation energy -4034 kJ/mol

---

### NaBa2IO6
Space group Fm-3m (No. 225), 40 atoms in the conventional cell
Cell: a = 8.293 Å
Ba ×8 at 0.7500 0.2500 0.2500; neighbours 12 O at 2.94 Å
Na ×4 at 0.5000 0.0000 0.0000; neighbours 6 O at 2.27 Å
I ×4 at 0.5000 0.0000 0.5000; neighbours 6 O at 1.87 Å
O ×24 at 0.5000 0.0000 0.2743; neighbours 1 I at 1.87 Å, 1 Na at 2.27 Å, 4 Ba at 2.94 Å
Volume 142.6 Å³ per formula unit, formation energy -2012 kJ/mol

---

### Ba4I6O
Space group P6_3mc (No. 186), 22 atoms in the conventional cell
Cell: a = 10.805 Å, c = 8.406 Å
Ba ×6 at 0.5924 0.7962 0.6291; neighbours 1 O at 2.55 Å, 7 I at 3.46–3.67 Å
Ba ×2 at 0.3333 0.6667 0.0234; neighbours 1 O at 2.52 Å, 9 I at 3.57–4.08 Å
I ×6 at 0.7253 0.8627 0.0134; neighbours 4 Ba at 3.46–3.67 Å
I ×6 at 0.4675 0.9349 0.3257; neighbours 6 Ba at 3.55–4.08 Å
O ×2 at 0.3333 0.6667 0.7236; neighbours 4 Ba at 2.52–2.55 Å
Volume 425.0 Å³ per formula unit, formation energy -2464 kJ/mol

# Crystal structure (±0.03 eV per atom)

### Ba2VI5O17
Space group P2_1/c (No. 14), 100 atoms in the conventional cell
Cell: a = 7.414 Å, b = 32.937 Å, c = 7.164 Å, β = 116.47 °
Ba ×4 at 0.6879 0.0010 0.8211
Ba ×4 at 0.1243 0.1861 0.5257
V ×4 at 0.4759 0.0968 0.9822
I ×4 at 0.9031 0.9510 0.4441
I ×4 at 0.3748 0.8852 0.5078
I ×4 at 0.7816 0.2150 0.8669
I ×4 at 0.4084 0.2001 0.1047
I ×4 at 0.9436 0.6044 0.4187
O ×4 at 0.3222 0.4668 0.0390
O ×4 at 0.9096 0.6147 0.1597
O ×4 at 0.0394 0.9463 0.9460
O ×4 at 0.3989 0.6125 0.6438
O ×4 at 0.2037 0.0899 0.7501
O ×4 at 0.3139 0.0868 0.1632
O ×4 at 0.2674 0.9352 0.4401
O ×4 at 0.4663 0.5483 0.4733
O ×4 at 0.1895 0.2692 0.4560
O ×4 at 0.3110 0.1554 0.9388
O ×4 at 0.1815 0.7656 0.5258
O ×4 at 0.8361 0.3534 0.1457
O ×4 at 0.0847 0.4902 0.2261
O ×4 at 0.6542 0.3775 0.7501
O ×4 at 0.1279 0.8153 0.9008
O ×4 at 0.4890 0.7140 0.7175
O ×4 at 0.3677 0.1827 0.3212
Volume 391.5 Å³ per formula unit, formation energy -30.90 eV per formula unit